# Crystal structures (calculated, from a machine-learned potential, ±1.2 kcal/mol per atom)

### CaMg6Mo
Space group Amm2 (No. 38), 16 atoms in the conventional cell
Cell: a = 5.066 Å, b = 6.422 Å, c = 11.029 Å
Ca ×2 at 0.5000 0.5000 0.3331; neighbours 10 Mg at 3.07–3.32 Å, 2 Mo at 3.18 Å
Mg ×4 at 0.5000 0.2727 0.0884; neighbours 8 Mg at 2.92–3.50 Å, 2 Mo at 3.02 Å, 2 Ca at 3.07–3.32 Å
Mg ×2 at 0.5000 0.5000 0.8316; neighbours 10 Mg at 3.12–3.20 Å, 2 Ca at 3.21 Å
Mg ×4 at 0.0000 0.2604 0.9199; neighbours 2 Mo at 3.05–3.34 Å, 8 Mg at 3.08–3.34 Å, 2 Ca at 3.18 Å
Mg ×2 at 0.0000 0.5000 0.6611; neighbours 10 Mg at 3.14–3.24 Å, 2 Mo at 3.21 Å
Mo ×2 at 0.0000 0.5000 0.1582; neighbours 10 Mg at 3.02–3.34 Å, 2 Ca at 3.18 Å
Volume 179.4 Å³ per formula unit, formation energy 55 kcal/mol

### CrPO4
Space group P31c (No. 159), 36 atoms in the conventional cell
Cell: a = 7.142 Å, c = 9.359 Å
Cr ×6 at 0.4613 0.0687 0.0248; neighbours 5 O at 1.84–2.12 Å
P ×2 at 0.0000 0.0000 0.4624; neighbours 4 O at 1.46–1.60 Å
P ×2 at 0.6667 0.3333 0.7222; neighbours 4 O at 1.50–1.60 Å
P ×2 at 0.6667 0.3333 0.3319; neighbours 4 O at 1.51–1.63 Å
O ×2 at 0.0000 0.0000 0.3065; neighbours 1 P at 1.46 Å
O ×6 at 0.2376 0.1307 0.0299; neighbours 1 P at 1.60 Å, 1 Cr at 1.86 Å
O ×6 at 0.4583 0.1416 0.3830; neighbours 1 P at 1.51 Å, 1 Cr at 1.88 Å
O ×6 at 0.5540 0.1014 0.6759; neighbours 1 P at 1.50 Å, 1 Cr at 1.84 Å
O ×2 at 0.6667 0.3333 0.1581; neighbours 1 P at 1.63 Å, 3 Cr at 2.12 Å
O ×2 at 0.6667 0.3333 0.8931; neighbours 1 P at 1.60 Å, 3 Cr at 2.11 Å
Volume 68.9 Å³ per formula unit, formation energy -308 kcal/mol
Same arrangement of atoms: CoPO4, FePO4

### Ce2AlSi2O9
Space group P2_1/c (No. 14), 56 atoms in the conventional cell
Cell: a = 7.585 Å, b = 5.555 Å, c = 16.493 Å, β = 111.84 °
Ce ×4 at 0.2616 0.1902 0.9377; neighbours 9 O at 2.17–3.22 Å
Ce ×4 at 0.6794 0.2722 0.8578; neighbours 9 O at 2.39–2.97 Å
Al ×4 at 0.9874 0.9764 0.7475; neighbours 6 O at 1.82–1.95 Å
Si ×4 at 0.9855 0.7352 0.9176; neighbours 4 O at 1.61–1.64 Å
Si ×4 at 0.4144 0.7048 0.8510; neighbours 4 O at 1.62–1.64 Å
O ×4 at 0.8301 0.6728 0.9597; neighbours 1 Si at 1.61 Å, 2 Ce at 2.19–2.77 Å
O ×4 at 0.1895 0.8184 0.9886; neighbours 1 Si at 1.62 Å, 2 Ce at 2.37–2.41 Å
O ×4 at 0.9886 0.4886 0.8640; neighbours 1 Si at 1.64 Å, 1 Al at 1.92 Å, 2 Ce at 2.58–2.60 Å
O ×4 at 0.9350 0.9731 0.8543; neighbours 1 Si at 1.64 Å, 1 Al at 1.95 Å, 2 Ce at 2.57–2.64 Å
O ×4 at 0.5222 0.6456 0.7853; neighbours 1 Si at 1.62 Å, 2 Ce at 2.39–2.47 Å
O ×4 at 0.1887 0.7375 0.7900; neighbours 1 Si at 1.64 Å, 2 Al at 1.91–1.95 Å, 1 Ce at 2.97 Å
O ×4 at 0.4889 0.9445 0.9115; neighbours 1 Si at 1.63 Å, 3 Ce at 2.36–2.67 Å
O ×4 at 0.4511 0.4691 0.9133; neighbours 1 Si at 1.62 Å, 3 Ce at 2.25–3.22 Å
O ×4 at 0.8389 0.7134 0.7036; neighbours 2 Al at 1.82 Å, 1 Ce at 2.17 Å
Volume 161.3 Å³ per formula unit, formation energy -1129 kcal/mol

### MgV4O8F4
Space group P1 (No. 1), 17 atoms in the conventional cell
Cell: a = 4.974 Å, b = 5.046 Å, c = 9.242 Å, α = 75.43 °, β = 75.56 °, γ = 61.71 °
Mg ×1 at 0.8468 0.8694 0.4424; neighbours 2 F at 1.93–2.09 Å, 4 O at 2.00–2.13 Å
V ×1 at 0.9993 0.0140 0.0108; neighbours 4 O at 1.62–2.15 Å, 2 F at 1.92–1.95 Å
V ×1 at 0.2601 0.2998 0.2434; neighbours 4 O at 1.65–2.08 Å, 2 F at 1.98–2.11 Å
V ×1 at 0.5716 0.4696 0.5044; neighbours 4 O at 1.65–1.93 Å, 2 F at 2.16–2.32 Å
V ×1 at 0.7572 0.6946 0.7755; neighbours 4 O at 1.63–2.34 Å, 2 F at 1.89–1.96 Å
O ×1 at 0.2327 0.6073 0.1187; neighbours 2 V at 1.65–1.96 Å
O ×1 at 0.0376 0.2046 0.1146; neighbours 2 V at 1.62–2.08 Å
O ×1 at 0.5357 0.7340 0.6077; neighbours 2 V at 1.75–2.04 Å, 1 Mg at 2.12 Å
O ×1 at 0.4977 0.2714 0.3749; neighbours 2 V at 1.83–1.93 Å, 1 Mg at 2.02 Å
O ×1 at 0.9418 0.7649 0.8729; neighbours 2 V at 1.63–2.15 Å
O ×1 at 0.8791 0.5104 0.3721; neighbours 2 V at 1.77–1.93 Å, 1 Mg at 2.00 Å
O ×1 at 0.7667 0.3642 0.8651; neighbours 2 V at 1.65–1.98 Å
O ×1 at 0.7337 0.1398 0.6124; neighbours 2 V at 1.65–2.34 Å, 1 Mg at 2.13 Å
F ×1 at 0.2328 0.8980 0.3666; neighbours 1 Mg at 1.93 Å, 2 V at 2.11–2.32 Å
F ×1 at 0.3627 0.9693 0.8591; neighbours 2 V at 1.89–1.95 Å
F ×1 at 0.1035 0.5606 0.6107; neighbours 2 V at 1.96–2.16 Å, 1 Mg at 2.09 Å
F ×1 at 0.6285 0.0031 0.1306; neighbours 2 V at 1.92–1.98 Å
Volume 195.3 Å³ per formula unit, formation energy -1032 kcal/mol